Crystal structures (computed, ±5 kJ/mol per atom)

### Co3B
Space group Pnma (No. 62), 16 atoms in the conventional cell
Cell: a = 5.165 Å, b = 6.577 Å, c = 4.383 Å
Co ×8 at 0.8165 0.9412 0.1496; neighbours 3 B at 2.04–2.26 Å, 11 Co at 2.42–2.73 Å
Co ×4 at 0.0255 0.2500 0.3663; neighbours 3 B at 2.03–2.61 Å, 12 Co at 2.49–2.78 Å
B ×4 at 0.1193 0.7500 0.0640; neighbours 9 Co at 2.03–2.61 Å
Volume 37.2 Å³ per formula unit, formation energy -59 kJ/mol

### DyCo3B2
Space group P6/mmm (No. 191), 6 atoms in the conventional cell
Cell: a = 5.003 Å, c = 3.003 Å
Dy ×1 at 0.0000 0.0000 0.0000; neighbours 6 B at 2.89 Å, 12 Co at 2.92 Å, 2 Dy at 3.00 Å
Co ×3 at 0.5000 0.0000 0.5000; neighbours 4 B at 2.08 Å, 6 Co at 2.50–3.00 Å, 4 Dy at 2.92 Å
B ×2 at 0.3333 0.6667 0.0000; neighbours 6 Co at 2.08 Å, 3 Dy at 2.89 Å
Volume 65.1 Å³ per formula unit, formation energy -268 kJ/mol